# Relaxed crystal structures (computed, ±0.7 kcal/mol per atom)

Li2Cr2Si6O15
Space group P2_1/c (No. 14), 100 atoms in the conventional cell
Cell: a = 10.875 Å, b = 10.100 Å, c = 14.480 Å, β = 128.37 °
Li ×4 at 0.5080 0.7077 0.4642
Li ×4 at 0.1720 0.7362 0.6684
Cr ×4 at 0.9887 0.9983 0.7516
Cr ×4 at 0.8078 0.2540 0.6416
Si ×4 at 0.1619 0.1891 0.9706
Si ×4 at 0.8541 0.8054 0.8163
Si ×4 at 0.3816 0.9595 0.2962
Si ×4 at 0.5974 0.4600 0.4083
Si ×4 at 0.2399 0.4862 0.2242
Si ×4 at 0.7453 0.5177 0.9814
O ×4 at 0.7946 0.6614 0.7519
O ×4 at 0.2271 0.3324 0.9664
O ×4 at 0.9974 0.1472 0.8511
O ×4 at 0.0219 0.8442 0.8532
O ×4 at 0.1582 0.5815 0.9098
O ×4 at 0.8596 0.4040 0.7673
O ×4 at 0.6028 0.3428 0.4815
O ×4 at 0.3450 0.8253 0.3332
O ×4 at 0.6955 0.5900 0.4913
O ×4 at 0.2684 0.0812 0.2754
O ×4 at 0.4225 0.5241 0.3188
O ×4 at 0.5590 0.0101 0.3937
O ×4 at 0.8555 0.8023 0.9272
O ×4 at 0.1914 0.0061 0.5940
O ×4 at 0.6559 0.4261 0.3303
Volume 311.7 Å³ per formula unit, formation energy -1636 kcal/mol

Li2CrSi2O6
Space group C2/c (No. 15), 44 atoms in the conventional cell
Cell: a = 5.921 Å, b = 9.877 Å, c = 8.921 Å, β = 90.59 °
Li ×8 at 0.4541 0.1383 0.3851
Cr ×4 at 0.5000 0.7412 0.2500
Si ×8 at 0.1651 0.9619 0.1387
O ×8 at 0.2513 0.0996 0.2201
O ×8 at 0.3714 0.8678 0.0909
O ×4 at 0.5000 0.3733 0.2500
O ×4 at 0.5000 0.5000 0.0000
Volume 130.4 Å³ per formula unit, formation energy -675 kcal/mol

Li3CrSiO5
Space group P-1 (No. 2), 20 atoms in the conventional cell
Cell: a = 4.991 Å, b = 5.622 Å, c = 6.125 Å, α = 76.28 °, β = 75.92 °, γ = 73.45 °
Li ×2 at 0.5117 0.2443 0.9947
Li ×2 at 0.3055 0.4467 0.3981
Li ×2 at 0.3170 0.9479 0.3945
Cr ×2 at 0.9014 0.3458 0.2133
Si ×2 at 0.8977 0.8489 0.2158
O ×2 at 0.6438 0.1225 0.2844
O ×2 at 0.6466 0.6660 0.2818
O ×2 at 0.1588 0.0460 0.0935
O ×2 at 0.0012 0.7569 0.4775
O ×2 at 0.1618 0.5774 0.1068
Volume 78.6 Å³ per formula unit, formation energy -599 kcal/mol

Li2Cr2Si4O11
Space group P-1 (No. 2), 38 atoms in the conventional cell
Cell: a = 7.037 Å, b = 7.674 Å, c = 8.660 Å, α = 98.15 °, β = 102.47 °, γ = 109.10 °
Li ×2 at 0.3710 0.2206 0.7956
Li ×2 at 0.8323 0.2464 0.8498
Cr ×2 at 0.1171 0.3851 0.6120
Cr ×2 at 0.6363 0.3882 0.5983
Si ×2 at 0.7597 0.6136 0.9669
Si ×2 at 0.0493 0.7853 0.7710
Si ×2 at 0.4825 0.7857 0.7851
Si ×2 at 0.2213 0.0241 0.3966
O ×2 at 0.1858 0.3851 0.8467
O ×2 at 0.6060 0.7366 0.9444
O ×2 at 0.6705 0.4107 0.8409
O ×2 at 0.9809 0.7471 0.9353
O ×2 at 0.3029 0.8561 0.8283
O ×2 at 0.6436 0.9649 0.7404
O ×2 at 0.3422 0.1910 0.5565
O ×2 at 0.3934 0.6042 0.6368
O ×2 at 0.8327 0.1892 0.5858
O ×2 at 0.9960 0.9571 0.7070
O ×2 at 0.9291 0.5959 0.6292
Volume 209.9 Å³ per formula unit, formation energy -1225 kcal/mol